# Reactions of KF with fluorides of the 3d metals (calculated, from a machine-learned potential, ±5 kJ/mol)

element,reaction,energy per formula unit of product (kJ/mol),change in volume (%)
Mn,MnF2 + 2 KF = K2MnF4,−41,0.0
Co,CoF2 + 2 KF = K2CoF4,−55,−2.3
Ni,NiF2 + 2 KF = K2NiF4,−62,−3.7
Cu,CuF2 + 2 KF = K2CuF4,−60,−1.1
Zn,ZnF2 + 2 KF = K2ZnF4,−55,−2.9

# Reactions of KF with fluorides of the alkaline earth metals (±0.04 eV)

| element | reaction | reaction energy per formula unit formed (eV) |
| --- | --- | --- |
| Be | BeF2 + KF -> KBeF3 | -0.55 |
| Mg | MgF2 + KF -> KMgF3 | -0.52 |
| Ca | CaF2 + KF -> KCaF3 | 0.01 |

# Reactions of KF with fluorides of the 3d metals (±4 kJ/mol)

| element | reaction | reaction energy per formula unit formed (kJ/mol) |
| --- | --- | --- |
| Mn | MnF2 + KF → KMnF3 | -42 |
| Fe | FeF2 + KF → KFeF3 | -43 |
| Co | CoF2 + KF → KCoF3 | -48 |
| Ni | NiF2 + KF → KNiF3 | -52 |
| Cu | CuF2 + KF → KCuF3 | -50 |
| Zn | ZnF2 + KF → KZnF3 | -49 |

# Reactions of KF with fluorides of group 12

element  reaction           energy per formula unit of product (kJ/mol)
Zn       ZnF2 + KF → KZnF3  -49
Cd       CdF2 + KF → KCdF3  -20
Hg       HgF2 + KF → KHgF3  13

# Reactions of KF with fluorides of the pnictogens (±7 kJ/mol)

element,reaction,reaction energy per formula unit formed (kJ/mol)
As,2 AsF3 + KF = KAs2F7,-52
Sb,2 SbF3 + KF = KSb2F7,-73
Bi,2 BiF3 + KF = KBi2F7,-18

# Reactions of BiF3 with fluorides of the alkali metals (±1 kcal/mol)

- Li: reaction LiF + BiF3 → LiBiF4, reaction energy per formula unit formed 1 kcal/mol
- K: reaction KF + BiF3 → KBiF4, reaction energy per formula unit formed -1 kcal/mol
- Rb: reaction RbF + BiF3 → RbBiF4, reaction energy per formula unit formed 0 kcal/mol